# Crystal structures (calculated, from a machine-learned potential, ±0.03 eV/atom)

Na7Y2Nb2Si5PO24
Space group P1 (No. 1), 123 atoms in the conventional cell
Cell: a = 9.078 Å, b = 9.097 Å, c = 22.193 Å, α = 89.82 °, β = 89.53 °, γ = 60.14 °
Na: neighbours 5 to 8 O at 2.18–3.04 Å
Y: neighbours 6 O at 2.11–2.32 Å
Nb: neighbours 6 O at 1.87–2.18 Å
Si: neighbours 4 O at 1.57–1.71 Å
P: neighbours 4 O at 1.49–1.58 Å
O: neighbours 0 to 1 Si at 1.57–1.71 Å, 0 to 1 Y at 2.11–2.32 Å, 0 to 3 Na at 2.18–3.04 Å, 0 to 1 Nb at 1.87–2.18 Å, 0 to 1 P at 1.49–1.58 Å
Volume 529.8 Å³ per formula unit, formation energy -2.922 eV/atom

Na7Y3NbSi3P3O24
Space group P1 (No. 1), 123 atoms in the conventional cell
Cell: a = 9.120 Å, b = 9.121 Å, c = 22.095 Å, α = 90.34 °, β = 90.04 °, γ = 119.76 °
Na: neighbours 5 to 8 O at 2.21–3.03 Å
Y: neighbours 6 to 8 O at 2.13–3.20 Å
Nb: neighbours 6 O at 1.84–2.15 Å
Si: neighbours 4 O at 1.59–1.74 Å
P: neighbours 4 O at 1.50–1.58 Å
O: neighbours 0 to 1 P at 1.50–1.58 Å, 0 to 2 Y at 2.13–3.20 Å, 0 to 4 Na at 2.21–3.03 Å, 0 to 1 Si at 1.59–1.74 Å, 0 to 1 Nb at 1.84–2.15 Å
Volume 531.9 Å³ per formula unit, formation energy -2.974 eV/atom

Na8Y3NbSi4P2O24
Space group P1 (No. 1), 126 atoms in the conventional cell
Cell: a = 9.187 Å, b = 9.196 Å, c = 22.176 Å, α = 89.87 °, β = 89.70 °, γ = 60.07 °
Na: neighbours 5 to 8 O at 2.22–3.05 Å
Y: neighbours 6 to 7 O at 2.10–2.99 Å
Nb: neighbours 6 O at 1.90–2.18 Å
Si: neighbours 4 O at 1.58–1.70 Å
P: neighbours 4 O at 1.52–1.57 Å
O: neighbours 0 to 1 P at 1.52–1.57 Å, 0 to 2 Y at 2.10–2.99 Å, 0 to 3 Na at 2.22–3.05 Å, 0 to 1 Si at 1.58–1.70 Å, 0 to 1 Nb at 1.90–2.18 Å
Volume 541.2 Å³ per formula unit, formation energy -2.976 eV/atom

Na3YNbSi2PO12
Space group Cc (No. 9), 240 atoms in the conventional cell
Cell: a = 15.596 Å, b = 27.227 Å, c = 8.920 Å, β = 123.87 °
Na ×4 at 0.2552 0.7497 0.5211; neighbours 6 O at 2.36–2.60 Å
Na ×4 at 0.7383 0.9085 0.4614; neighbours 6 O at 2.32–2.73 Å
Na ×4 at 0.7417 0.5750 0.4752; neighbours 6 O at 2.27–2.82 Å
Na ×4 at 0.5009 0.9661 0.2311; neighbours 8 O at 2.30–2.98 Å
Na ×4 at 0.4986 0.6293 0.2361; neighbours 8 O at 2.33–2.96 Å
Na ×4 at 0.9978 0.7950 0.2568; neighbours 7 O at 2.32–2.99 Å
Na ×4 at 0.3275 0.8552 0.3988; neighbours 8 O at 2.42–2.91 Å
Na ×4 at 0.3259 0.5229 0.3978; neighbours 8 O at 2.36–3.05 Å
Na ×4 at 0.1933 0.6917 0.1376; neighbours 6 O at 2.38–2.58 Å
Y ×4 at 0.9027 0.7515 0.8691; neighbours 6 O at 2.11–2.34 Å
Y ×4 at 0.3904 0.9173 0.8492; neighbours 6 O at 2.10–2.30 Å
Y ×4 at 0.3884 0.5828 0.8401; neighbours 6 O at 2.08–2.31 Å
Nb ×4 at 0.1036 0.7537 0.6540; neighbours 6 O at 1.90–2.18 Å
Nb ×4 at 0.6061 0.9166 0.6387; neighbours 6 O at 1.90–2.11 Å
Nb ×4 at 0.6047 0.5833 0.6485; neighbours 6 O at 1.89–2.18 Å
Si ×4 at 0.3451 0.7030 0.9509; neighbours 4 O at 1.59–1.68 Å
Si ×4 at 0.8547 0.8732 0.9411; neighbours 4 O at 1.58–1.68 Å
Si ×4 at 0.8501 0.5415 0.9399; neighbours 4 O at 1.57–1.74 Å
Si ×4 at 0.6463 0.6985 0.5640; neighbours 4 O at 1.58–1.69 Å
Si ×4 at 0.1412 0.8674 0.5513; neighbours 4 O at 1.57–1.73 Å
Si ×4 at 0.1419 0.5285 0.5337; neighbours 4 O at 1.57–1.73 Å
P ×4 at 0.0165 0.6800 0.2810; neighbours 4 O at 1.48–1.58 Å
P ×4 at 0.5032 0.8472 0.2595; neighbours 4 O at 1.50–1.56 Å
P ×4 at 0.5022 0.5155 0.2652; neighbours 4 O at 1.50–1.59 Å
O ×4 at 0.1438 0.8064 0.5532; neighbours 1 Si at 1.66 Å, 1 Nb at 1.97 Å, 2 Na at 2.36–2.46 Å
O ×4 at 0.6506 0.9671 0.5340; neighbours 1 Si at 1.68 Å, 1 Nb at 1.99 Å, 3 Na at 2.39–2.86 Å
O ×4 at 0.6532 0.6387 0.5656; neighbours 1 Si at 1.63 Å, 1 Nb at 2.00 Å, 3 Na at 2.57–2.69 Å
O ×4 at 0.8476 0.8149 0.9640; neighbours 1 Si at 1.61 Å, 1 Y at 2.29 Å, 3 Na at 2.40–2.55 Å
O ×4 at 0.3503 0.9836 0.9591; neighbours 1 Si at 1.59 Å, 2 Na at 2.30–2.39 Å, 1 Y at 2.30 Å
O ×4 at 0.3314 0.6459 0.9044; neighbours 1 Si at 1.59 Å, 1 Y at 2.15 Å, 2 Na at 2.32–2.67 Å
O ×4 at 0.4369 0.8208 0.3085; neighbours 1 P at 1.51 Å, 1 Y at 2.18 Å, 1 Na at 2.44 Å
O ×4 at 0.9469 0.9909 0.3384; neighbours 1 P at 1.50 Å, 1 Y at 2.21 Å, 1 Na at 2.39 Å
O ×4 at 0.9760 0.6468 0.3598; neighbours 1 P at 1.48 Å, 1 Y at 2.17 Å
O ×4 at 0.5568 0.8091 0.2078; neighbours 1 P at 1.55 Å, 1 Nb at 2.02 Å
O ×4 at 0.0547 0.9759 0.2105; neighbours 1 P at 1.59 Å, 1 Nb at 2.00 Å
O ×4 at 0.0766 0.6488 0.2177; neighbours 1 P at 1.58 Å, 1 Nb at 2.06 Å, 1 Na at 2.58 Å
O ×4 at 0.2466 0.7326 0.7800; neighbours 1 Si at 1.65 Å, 1 Nb at 1.94 Å, 1 Na at 2.43 Å
O ×4 at 0.7535 0.8914 0.7437; neighbours 1 Si at 1.66 Å, 1 Nb at 2.06 Å, 3 Na at 2.43–2.62 Å
O ×4 at 0.7483 0.5605 0.7445; neighbours 1 Si at 1.66 Å, 1 Nb at 2.00 Å, 2 Na at 2.38–2.61 Å
O ×4 at 0.7461 0.7210 0.7408; neighbours 1 Si at 1.60 Å, 1 Y at 2.20 Å, 3 Na at 2.43–2.55 Å
O ×4 at 0.2355 0.8887 0.7332; neighbours 1 Si at 1.57 Å, 1 Y at 2.17 Å, 1 Na at 2.33 Å
O ×4 at 0.2350 0.5469 0.7248; neighbours 1 Si at 1.58 Å, 1 Y at 2.23 Å, 2 Na at 2.36–2.41 Å
O ×4 at 0.3448 0.7085 0.1287; neighbours 1 Si at 1.60 Å, 1 Y at 2.11 Å, 2 Na at 2.45–2.96 Å
O ×4 at 0.8525 0.9082 0.0798; neighbours 1 Si at 1.58 Å, 1 Y at 2.08 Å, 1 Na at 2.36 Å
O ×4 at 0.8469 0.5745 0.0814; neighbours 1 Si at 1.57 Å, 1 Y at 2.10 Å, 1 Na at 2.42 Å
O ×4 at 0.6261 0.7149 0.3634; neighbours 1 Si at 1.69 Å, 1 Nb at 1.90 Å, 1 Na at 2.86 Å
O ×4 at 0.1349 0.8827 0.3570; neighbours 1 Si at 1.73 Å, 1 Nb at 1.89 Å, 2 Na at 2.91–2.99 Å
O ×4 at 0.1400 0.5473 0.3470; neighbours 1 Si at 1.73 Å, 1 Nb at 1.90 Å, 2 Na at 2.75–2.86 Å
O ×4 at 0.4572 0.7250 0.9930; neighbours 1 Si at 1.68 Å, 1 Nb at 1.99 Å, 1 Na at 2.57 Å
O ×4 at 0.9663 0.8900 0.9677; neighbours 1 Si at 1.68 Å, 1 Nb at 1.98 Å, 2 Na at 2.44–3.05 Å
O ×4 at 0.9649 0.5630 0.9745; neighbours 1 Si at 1.74 Å, 1 Nb at 1.93 Å, 2 Na at 2.65–2.90 Å
O ×4 at 0.5503 0.7182 0.5624; neighbours 1 Si at 1.58 Å, 1 Y at 2.13 Å, 1 Na at 2.32 Å
O ×4 at 0.0337 0.8818 0.5159; neighbours 1 Si at 1.57 Å, 1 Y at 2.14 Å, 1 Na at 2.33 Å
O ×4 at 0.0310 0.5392 0.4883; neighbours 1 Si at 1.57 Å, 1 Y at 2.17 Å, 2 Na at 2.46–2.87 Å
O ×4 at 0.0909 0.7180 0.4239; neighbours 1 P at 1.55 Å, 1 Nb at 2.18 Å, 2 Na at 2.36–2.51 Å
O ×4 at 0.5936 0.8725 0.4324; neighbours 1 P at 1.56 Å, 1 Nb at 2.11 Å, 3 Na at 2.34–2.98 Å
O ×4 at 0.5867 0.5491 0.4121; neighbours 1 P at 1.54 Å, 1 Nb at 2.18 Å, 2 Na at 2.27–2.59 Å
O ×4 at 0.9286 0.7082 0.1174; neighbours 1 P at 1.54 Å, 1 Y at 2.34 Å, 3 Na at 2.42–2.61 Å
O ×4 at 0.4412 0.8865 0.1219; neighbours 1 P at 1.50 Å, 1 Y at 2.26 Å, 2 Na at 2.35–2.82 Å
O ×4 at 0.4239 0.5459 0.1016; neighbours 1 P at 1.52 Å, 1 Y at 2.31 Å, 3 Na at 2.46–2.73 Å
Volume 262.1 Å³ per formula unit, formation energy -2.901 eV/atom

Na5YNb3Si5PO24
Space group P1 (No. 1), 117 atoms in the conventional cell
Cell: a = 8.946 Å, b = 8.952 Å, c = 22.056 Å, α = 90.24 °, β = 90.18 °, γ = 119.83 °
Na: neighbours 6 to 8 O at 2.25–3.03 Å
Y: neighbours 6 O at 2.11–2.31 Å
Nb: neighbours 6 O at 1.87–2.13 Å
Si: neighbours 4 O at 1.56–1.69 Å
P: neighbours 4 O at 1.51–1.57 Å
O: neighbours 0 to 1 Si at 1.56–1.69 Å, 0 to 1 Y at 2.11–2.31 Å, 0 to 3 Na at 2.25–3.03 Å, 0 to 1 P at 1.51–1.57 Å, 0 to 1 Nb at 1.87–2.13 Å
Volume 510.7 Å³ per formula unit, formation energy -2.906 eV/atom

Na3YNb3Si3P3O24
Space group P1 (No. 1), 111 atoms in the conventional cell
Cell: a = 8.807 Å, b = 8.853 Å, c = 22.156 Å, α = 90.02 °, β = 90.05 °, γ = 119.70 °
Na: neighbours 6 to 8 O at 2.24–3.01 Å
Y: neighbours 6 O at 2.11–2.31 Å
Nb: neighbours 6 O at 1.86–2.16 Å
Si: neighbours 4 O at 1.56–1.70 Å
P: neighbours 4 O at 1.49–1.57 Å
O: neighbours 0 to 1 P at 1.49–1.57 Å, 0 to 1 Y at 2.11–2.31 Å, 0 to 1 Si at 1.56–1.70 Å, 0 to 3 Na at 2.24–3.01 Å, 0 to 1 Nb at 1.86–2.16 Å
Volume 500.1 Å³ per formula unit, formation energy -2.873 eV/atom